Crystal structures (calculated, machine-learned potential, ±0.7 kcal/mol per atom)

### Li2VO2F
Space group P2 (No. 3), 12 atoms in the conventional cell
Cell: a = 5.017 Å, b = 2.892 Å, c = 7.049 Å, β = 90.22 °
Li ×2 at 0.6601 0.0019 0.3246; neighbours 4 O at 2.00–2.10 Å, 2 F at 2.02–2.05 Å
Li ×1 at 0.0000 0.9960 0.0000; neighbours 2 O at 2.03 Å, 4 F at 2.04 Å
Li ×1 at 0.5000 0.4945 0.0000; neighbours 4 O at 2.08–2.12 Å, 2 F at 2.12 Å
V ×2 at 0.1939 0.5083 0.3400; neighbours 5 O at 1.90–2.11 Å, 1 F at 2.09 Å
O ×1 at 0.0000 0.0254 0.5000; neighbours 4 V at 2.04–2.11 Å, 2 Li at 2.10 Å
O ×1 at 0.5000 0.5005 0.5000; neighbours 2 V at 1.90 Å, 4 Li at 2.06 Å
O ×2 at 0.6780 0.9856 0.8253; neighbours 2 V at 1.92–2.02 Å, 4 Li at 2.00–2.12 Å
F ×2 at 0.8482 0.4960 0.1726; neighbours 5 Li at 2.02–2.12 Å, 1 V at 2.09 Å
Volume 51.1 Å³ per formula unit, formation energy -370 kcal/mol

### LiV6O11F
Space group P1 (No. 1), 19 atoms in the conventional cell
Cell: a = 4.628 Å, b = 4.636 Å, c = 8.658 Å, α = 90.25 °, β = 90.70 °, γ = 91.78 °
Li ×1 at 0.0174 0.5047 0.1996; neighbours 1 F at 1.74 Å, 5 O at 1.84–2.25 Å
V ×1 at 0.9769 0.0122 0.9845; neighbours 5 O at 1.72–1.98 Å, 1 F at 2.15 Å, 1 V at 2.70 Å
V ×1 at 0.0165 0.9874 0.6737; neighbours 6 O at 1.90–2.08 Å, 2 V at 2.70–2.75 Å
V ×1 at 0.9719 0.0188 0.3572; neighbours 5 O at 1.69–1.97 Å, 1 F at 2.21 Å, 1 V at 2.75 Å
V ×1 at 0.4946 0.5163 0.8357; neighbours 6 O at 1.93–2.07 Å, 2 V at 2.85–2.86 Å
V ×1 at 0.5204 0.4626 0.1629; neighbours 5 O at 1.81–1.95 Å, 1 F at 2.21 Å, 1 V at 2.85 Å
V ×1 at 0.4746 0.5283 0.5049; neighbours 6 O at 1.80–2.18 Å, 1 V at 2.86 Å
O ×1 at 0.7888 0.1883 0.8426; neighbours 3 V at 1.72–2.07 Å
O ×1 at 0.7900 0.1888 0.4972; neighbours 3 V at 1.69–2.18 Å
O ×1 at 0.7934 0.1729 0.1702; neighbours 1 Li at 1.84 Å, 3 V at 1.87–1.98 Å
O ×1 at 0.2790 0.3166 0.0147; neighbours 3 V at 1.81–2.06 Å, 1 Li at 2.21 Å
O ×1 at 0.2990 0.3134 0.6663; neighbours 3 V at 1.90–1.97 Å
O ×1 at 0.2837 0.3138 0.3319; neighbours 1 Li at 1.91 Å, 3 V at 1.95–1.98 Å
O ×1 at 0.7323 0.6758 0.0106; neighbours 3 V at 1.91–1.99 Å, 1 Li at 2.25 Å
O ×1 at 0.7097 0.6943 0.6641; neighbours 3 V at 1.89–1.97 Å
O ×1 at 0.7185 0.6734 0.3274; neighbours 3 V at 1.93–2.02 Å, 1 Li at 1.96 Å
O ×1 at 0.2144 0.8154 0.8408; neighbours 3 V at 1.90–1.93 Å
O ×1 at 0.2137 0.8083 0.4960; neighbours 3 V at 1.80–1.99 Å
F ×1 at 0.2191 0.8227 0.1697; neighbours 1 Li at 1.74 Å, 3 V at 2.15–2.21 Å
Volume 185.7 Å³ per formula unit, formation energy -1098 kcal/mol

### Li2VO2F
Space group P-3m1 (No. 164), 12 atoms in the conventional cell
Cell: a = 2.887 Å, c = 14.207 Å
Li ×2 at 0.6667 0.3333 0.3411; neighbours 3 F at 2.01 Å, 3 O at 2.12 Å
Li ×1 at 0.0000 0.0000 0.0000; neighbours 6 O at 2.11 Å
Li ×1 at 0.0000 0.0000 0.5000; neighbours 6 F at 2.02 Å
V ×2 at 0.6667 0.3333 0.8299; neighbours 6 O at 2.01 Å
O ×2 at 0.6667 0.3333 0.0910; neighbours 3 V at 2.01 Å, 3 Li at 2.11 Å
O ×2 at 0.0000 0.0000 0.2492; neighbours 3 V at 2.01 Å, 3 Li at 2.12 Å
F ×2 at 0.6667 0.3333 0.5797; neighbours 6 Li at 2.01 Å
Volume 51.3 Å³ per formula unit, formation energy -380 kcal/mol
Same arrangement of atoms: Li2FeO2F, Li2CoO2F